# Relaxed crystal structures (computed, from a machine-learned potential, ±0.05 eV/atom)

Sm2Cu3As3
Space group Pnma (No. 62), 32 atoms in the conventional cell
Cell: a = 13.376 Å, b = 4.012 Å, c = 11.040 Å
Sm ×4 at 0.7951 0.7500 0.9336; neighbours 7 As at 2.97–3.94 Å, 9 Cu at 3.21–3.49 Å, 4 Sm at 4.01–4.11 Å
Sm ×4 at 0.5019 0.7500 0.8416; neighbours 6 As at 2.88–2.97 Å, 5 Cu at 3.01–3.34 Å, 6 Sm at 4.01–4.11 Å
Cu ×4 at 0.5125 0.7500 0.3991; neighbours 4 As at 2.48–2.52 Å, 3 Cu at 2.78–3.02 Å, 5 Sm at 3.28–3.44 Å
Cu ×4 at 0.3325 0.7500 0.2733; neighbours 4 As at 2.44–2.60 Å, 3 Cu at 2.65–2.78 Å, 5 Sm at 3.25–3.49 Å
Cu ×4 at 0.2775 0.7500 0.8563; neighbours 4 As at 2.44–2.52 Å, 2 Cu at 2.65 Å, 4 Sm at 3.01–3.22 Å
As ×4 at 0.6440 0.7500 0.2402; neighbours 4 Cu at 2.48–2.53 Å, 5 Sm at 2.94–3.94 Å
As ×4 at 0.5984 0.7500 0.6026; neighbours 6 Cu at 2.44–2.60 Å, 3 Sm at 2.94–3.09 Å
As ×4 at 0.3682 0.7500 0.0562; neighbours 2 Cu at 2.44–2.52 Å, 5 Sm at 2.88–2.97 Å
Volume 148.1 Å³ per formula unit, formation energy -0.940 eV/atom

---

SrCu4As2
Space group R-3m (No. 166), 21 atoms in the conventional cell
Cell: a = 4.170 Å, c = 23.369 Å
Sr ×3 at 0.6667 0.3333 0.3333; neighbours 6 As at 3.12 Å, 8 Cu at 3.35–3.45 Å, 6 Sr at 4.17 Å
Cu ×6 at 0.0000 0.0000 0.4390; neighbours 3 As at 2.45 Å, 7 Cu at 2.56–3.11 Å, 3 Sr at 3.45 Å
Cu ×6 at 0.6667 0.3333 0.4765; neighbours 4 As at 2.45–2.76 Å, 9 Cu at 2.56–3.11 Å, 1 Sr at 3.35 Å
As ×6 at 0.6667 0.3333 0.5815; neighbours 7 Cu at 2.45–2.76 Å, 3 Sr at 3.12 Å
Volume 117.3 Å³ per formula unit, formation energy -0.462 eV/atom
Same arrangement of atoms: SrAg4Sb2, EuCu4As2, BaCu4As2, CaCu4As2


# Relaxed crystal structures (±5 kJ/mol per atom)

### TbCuAs2
Space group P4/nmm (No. 129), 8 atoms in the conventional cell, origin choice 2
Cell: a = 3.880 Å, c = 9.780 Å
Tb ×2 at 0.7500 0.7500 0.7632; neighbours 8 As at 2.92–3.02 Å, 4 Cu at 3.22 Å, 4 Tb at 3.88 Å
Cu ×2 at 0.2500 0.7500 0.5000; neighbours 4 As at 2.50 Å, 4 Cu at 2.74 Å, 4 Tb at 3.22 Å
As ×2 at 0.7500 0.2500 0.0000; neighbours 4 As at 2.74 Å, 4 Tb at 3.02 Å
As ×2 at 0.7500 0.7500 0.3387; neighbours 4 Cu at 2.50 Å, 4 Tb at 2.92 Å
Volume 73.6 Å³ per formula unit, formation energy -378 kJ/mol

---

### TbCuZnAs2
Space group P3m1 (No. 156), 5 atoms in the conventional cell
Cell: a = 4.093 Å, c = 6.686 Å
Tb ×1 at 0.0000 0.0000 0.9846; neighbours 6 As at 2.84–2.95 Å, 3 Cu at 3.30 Å, 3 Zn at 3.53 Å, 6 Tb at 4.09 Å
Zn ×1 at 0.6667 0.3333 0.3772; neighbours 4 As at 2.48–2.51 Å, 3 Cu at 2.95 Å, 3 Tb at 3.53 Å
Cu ×1 at 0.3333 0.6667 0.6407; neighbours 4 As at 2.47–2.61 Å, 3 Zn at 2.95 Å, 3 Tb at 3.30 Å
As ×1 at 0.3333 0.6667 0.2496; neighbours 3 Zn at 2.51 Å, 1 Cu at 2.61 Å, 3 Tb at 2.95 Å
As ×1 at 0.6667 0.3333 0.7479; neighbours 3 Cu at 2.47 Å, 1 Zn at 2.48 Å, 3 Tb at 2.84 Å
Volume 97.0 Å³ per formula unit, formation energy -400 kJ/mol